Relaxed crystal structure (calculated, ±3 kJ/mol per atom)

### MgCuP2O7
Space group P-1 (No. 2), 22 atoms in the conventional cell
Cell: a = 5.317 Å, b = 6.313 Å, c = 7.373 Å, α = 81.48 °, β = 87.95 °, γ = 71.80 °
Mg ×2; neighbours 6 O at 2.01–2.17 Å
Cu ×2; neighbours 4 O at 1.94–2.01 Å
P ×2; neighbours 4 O at 1.50–1.59 Å
P ×2; neighbours 4 O at 1.50–1.59 Å
O ×2; neighbours 1 P at 1.53 Å, 1 Cu at 1.94 Å, 1 Mg at 2.17 Å
O ×2; neighbours 1 P at 1.50 Å, 1 Cu at 1.95 Å
O ×2; neighbours 1 P at 1.53 Å, 1 Cu at 2.01 Å, 1 Mg at 2.09 Å
O ×2; neighbours 1 P at 1.51 Å, 2 Mg at 2.02–2.11 Å
O ×2; neighbours 1 P at 1.50 Å, 1 Mg at 2.01 Å
O ×2; neighbours 2 P at 1.59 Å
O ×2; neighbours 1 P at 1.53 Å, 1 Cu at 1.94 Å, 1 Mg at 2.04 Å
Volume 116.3 Å³ per formula unit, formation energy −2605 kJ/mol